Crystal structures (computed, ±0.04 eV/atom)

NpRuO3
Space group Pm-3m (No. 221), 5 atoms in the conventional cell
Cell: a = 3.919 Å
Np ×1 at 0.0000 0.0000 0.0000; neighbours 12 O at 2.77 Å
Ru ×1 at 0.5000 0.5000 0.5000; neighbours 6 O at 1.96 Å
O ×3 at 0.5000 0.5000 0.0000; neighbours 2 Ru at 1.96 Å, 4 Np at 2.77 Å
Volume 60.2 Å³ per formula unit, formation energy -1.856 eV/atom
Same arrangement of atoms: SrCuO3, CsPdF3, PbMnO3, KPdF3

Np2SO10
Space group P2/c (No. 13), 52 atoms in the conventional cell
Cell: a = 13.117 Å, b = 5.465 Å, c = 12.482 Å, β = 103.77 °
Np ×4 at 0.3468 0.5995 0.6037; neighbours 6 O at 1.76–2.41 Å
Np ×4 at 0.1163 0.1154 0.5750; neighbours 6 O at 1.75–2.36 Å
S ×4 at 0.2372 0.3695 0.8231; neighbours 4 O at 1.42–1.52 Å
O ×4 at 0.1472 0.4815 0.8475; neighbours 1 S at 1.42 Å
O ×4 at 0.3128 0.2713 0.9212; neighbours 1 S at 1.48 Å, 1 Np at 2.32 Å
O ×4 at 0.2954 0.5376 0.7658; neighbours 1 S at 1.48 Å, 1 Np at 2.30 Å
O ×4 at 0.2064 0.1478 0.7484; neighbours 1 S at 1.52 Å, 1 Np at 2.21 Å
O ×4 at 0.4717 0.4359 0.6201; neighbours 1 Np at 1.83 Å
O ×4 at 0.0310 0.0690 0.4211; neighbours 2 Np at 2.00–2.19 Å
O ×4 at 0.2677 0.3266 0.5544; neighbours 2 Np at 1.84–2.36 Å
O ×4 at 0.4045 0.8839 0.6493; neighbours 1 Np at 1.76 Å
O ×4 at 0.0631 0.4013 0.5939; neighbours 1 Np at 1.75 Å
O ×4 at 0.1849 0.8282 0.5722; neighbours 2 Np at 1.81–2.41 Å
Volume 217.3 Å³ per formula unit, formation energy -2.095 eV/atom

---

Crystal structures (±0.9 kcal/mol per atom)

### Np2Se2O
Space group C2/m (No. 12), 10 atoms in the conventional cell
Cell: a = 14.415 Å, b = 4.507 Å, c = 3.553 Å, β = 103.81 °
Np ×4 at 0.6191 0.0000 0.6221; neighbours 2 O at 2.42–2.45 Å, 5 Se at 2.95–2.98 Å
Se ×4 at 0.8319 0.0000 0.8298; neighbours 5 Np at 2.95–2.98 Å
O ×2 at 0.0000 0.5000 0.0000; neighbours 4 Np at 2.42–2.45 Å
Volume 112.1 Å³ per formula unit, formation energy −246 kcal/mol

---

### Np3Se3O13
Space group Pbca (No. 61), 152 atoms in the conventional cell
Cell: a = 10.630 Å, b = 11.945 Å, c = 17.745 Å
Np ×8 at 0.7506 0.0875 0.0767; neighbours 8 O at 2.29–2.40 Å
Np ×8 at 0.9896 0.9302 0.7615; neighbours 7 O at 1.90–2.49 Å
Np ×8 at 0.9925 0.6649 0.9013; neighbours 8 O at 1.87–2.59 Å
Se ×8 at 0.5275 0.1590 0.5533; neighbours 3 O at 1.67–1.73 Å
Se ×8 at 0.2758 0.4629 0.6073; neighbours 3 O at 1.66–1.72 Å
Se ×8 at 0.2038 0.8029 0.2673; neighbours 3 O at 1.66–1.74 Å
O ×8 at 0.2943 0.5778 0.5500; neighbours 1 Se at 1.72 Å, 2 Np at 2.30–2.50 Å
O ×8 at 0.1897 0.7522 0.3590; neighbours 1 Se at 1.74 Å, 2 Np at 2.36–2.44 Å
O ×8 at 0.6368 0.7024 0.2835; neighbours 1 Se at 1.66 Å, 1 Np at 2.37 Å
O ×8 at 0.8916 0.9878 0.3344; neighbours 1 Se at 1.71 Å, 2 Np at 2.33–2.43 Å
O ×8 at 0.9133 0.7225 0.3451; neighbours 2 Np at 1.87–2.49 Å
O ×8 at 0.9047 0.0502 0.5578; neighbours 2 Np at 1.90–2.36 Å
O ×8 at 0.3665 0.9344 0.4769; neighbours 1 Se at 1.67 Å, 1 Np at 2.40 Å
O ×8 at 0.1495 0.5062 0.6534; neighbours 1 Se at 1.66 Å, 1 Np at 2.30 Å
O ×8 at 0.3720 0.6164 0.3125; neighbours 2 Np at 1.90–2.38 Å
O ×8 at 0.4001 0.7831 0.9684; neighbours 1 Se at 1.71 Å, 2 Np at 2.37–2.59 Å
O ×8 at 0.0735 0.6720 0.4774; neighbours 1 Se at 1.73 Å, 2 Np at 2.33–2.52 Å
O ×8 at 0.9221 0.3893 0.2193; neighbours 1 Se at 1.71 Å, 2 Np at 2.39–2.41 Å
O ×8 at 0.8825 0.4782 0.6688; neighbours 2 Np at 1.93–2.29 Å
Volume 281.7 Å³ per formula unit, formation energy −976 kcal/mol

---

### Np2SeO9
Space group P2_1/c (No. 14), 48 atoms in the conventional cell
Cell: a = 6.939 Å, b = 6.724 Å, c = 15.811 Å, β = 90.17 °
Np ×4 at 0.7482 0.4530 0.1584; neighbours 7 O at 1.83–2.52 Å
Np ×4 at 0.2559 0.6837 0.1016; neighbours 7 O at 1.82–2.51 Å
Se ×4 at 0.7483 0.9274 0.0585; neighbours 4 O at 1.62–1.65 Å
O ×4 at 0.9909 0.9401 0.3594; neighbours 2 Np at 1.83–2.45 Å
O ×4 at 0.9536 0.8113 0.0588; neighbours 1 Se at 1.62 Å, 1 Np at 2.36 Å
O ×4 at 0.7887 0.6590 0.2326; neighbours 1 Np at 1.84 Å
O ×4 at 0.7575 0.2839 0.2917; neighbours 2 Np at 1.82–2.40 Å
O ×4 at 0.7450 0.3903 0.6260; neighbours 1 Se at 1.63 Å, 1 Np at 2.36 Å
O ×4 at 0.7297 0.4232 0.0043; neighbours 2 Np at 1.82–2.45 Å
O ×4 at 0.6930 0.5040 0.4628; neighbours 1 Se at 1.63 Å, 1 Np at 2.41 Å
O ×4 at 0.5965 0.7537 0.0899; neighbours 1 Se at 1.65 Å, 2 Np at 2.42–2.52 Å
O ×4 at 0.4855 0.4314 0.1620; neighbours 2 Np at 1.83–2.51 Å
Volume 184.4 Å³ per formula unit, formation energy −587 kcal/mol

---

### NpSe2O6
Space group P2_1/c (No. 14), 36 atoms in the conventional cell
Cell: a = 6.999 Å, b = 10.609 Å, c = 8.512 Å, β = 125.11 °
Np ×4 at 0.7465 0.5973 0.9877; neighbours 8 O at 2.25–2.52 Å
Se ×4 at 0.2145 0.4304 0.4353; neighbours 3 O at 1.70 Å
Se ×4 at 0.6931 0.2835 0.9300; neighbours 3 O at 1.67–1.73 Å
O ×4 at 0.8858 0.3962 0.9575; neighbours 1 Se at 1.71 Å, 2 Np at 2.34–2.42 Å
O ×4 at 0.0249 0.0213 0.2114; neighbours 1 Se at 1.70 Å, 1 Np at 2.25 Å
O ×4 at 0.6582 0.5900 0.6834; neighbours 1 Se at 1.70 Å, 1 Np at 2.29 Å
O ×4 at 0.9150 0.7870 0.1074; neighbours 1 Se at 1.70 Å, 1 Np at 2.26 Å
O ×4 at 0.4900 0.8992 0.5841; neighbours 1 Se at 1.73 Å, 2 Np at 2.37–2.52 Å
O ×4 at 0.5539 0.2446 0.6984; neighbours 1 Se at 1.67 Å, 1 Np at 2.35 Å
Volume 129.3 Å³ per formula unit, formation energy −382 kcal/mol